Relaxed crystal structures (calculated, machine-learned potential, ±0.05 eV/atom)

Rb3K
Space group I4/mmm (No. 139), 8 atoms in the conventional cell
Cell: a = 6.945 Å, c = 13.837 Å
K ×2 at 0.5000 0.5000 0.5000
Rb ×4 at 0.0000 0.5000 0.2500
Rb ×2 at 0.5000 0.5000 0.0000
Volume 333.7 Å³ per formula unit, formation energy 0.002 eV/atom
Same arrangement of atoms: Sr3Mg, TbY3, LiSn3, Rh3Si

---

GaBi4Cl4
Space group P6_3 (No. 173), 108 atoms in the conventional cell
Cell: a = 17.583 Å, c = 12.805 Å
Ga ×2 at 0.3333 0.6667 0.2356
Ga ×2 at 0.3333 0.6667 0.7000
Ga ×6 at 0.6919 0.0532 0.5078
Ga ×2 at 0.0000 0.0000 0.7850
Bi ×6 at 0.7710 0.1463 0.1542
Bi ×6 at 0.7786 0.1461 0.9144
Bi ×6 at 0.5408 0.5763 0.4012
Bi ×6 at 0.4655 0.1344 0.5267
Bi ×6 at 0.3142 0.0564 0.3648
Bi ×6 at 0.3259 0.0567 0.7025
Bi ×6 at 0.5325 0.5669 0.6456
Bi ×6 at 0.1980 0.1745 0.0414
Cl ×6 at 0.5376 0.6713 0.8955
Cl ×6 at 0.6552 0.5766 0.0175
Cl ×6 at 0.3398 0.5527 0.7577
Cl ×6 at 0.2122 0.6588 0.2912
Cl ×6 at 0.8012 0.0355 0.4635
Cl ×6 at 0.4115 0.2931 0.6571
Cl ×2 at 0.6667 0.3333 0.5651
Cl ×6 at 0.1056 0.9797 0.2286
Cl ×2 at 0.6667 0.3333 0.0318
Cl ×2 at 0.0000 0.0000 0.4557
Volume 285.7 Å³ per formula unit, formation energy -0.768 eV/atom
Same arrangement of atoms: AlBi4Cl4

---

Zn2Nb2VO8
Space group C2/c (No. 15), 52 atoms in the conventional cell
Cell: a = 18.962 Å, b = 5.886 Å, c = 5.199 Å, β = 90.27 °
Nb ×8 at 0.1153 0.8399 0.7571
V ×4 at 0.5000 0.8584 0.7500
Zn ×8 at 0.2795 0.8457 0.7384
O ×8 at 0.0693 0.8839 0.4223
O ×8 at 0.0592 0.6261 0.9079
O ×8 at 0.1801 0.9003 0.0565
O ×8 at 0.1927 0.3555 0.1304
Volume 145.0 Å³ per formula unit, formation energy -2.459 eV/atom